## Polymorphs of VF4 (computed, ±7 meV/atom)

1) C2/m, 62.9 Å³ per formula unit, relative energy 61 meV/atom
   V: 6 F at 1.72–1.93 Å
   F: 1 V at 1.72 Å
   F: 2 V at 1.93 Å

2) P2_1/c, 61.5 Å³ per formula unit, relative energy 0 meV/atom
   V: 6 F at 1.72–1.92 Å
   F: 2 V at 1.92 Å
   F: 1 V at 1.72 Å

3) P2_1/c, 61.0 Å³ per formula unit, relative energy 16 meV/atom
   V: 6 F at 1.70–1.97 Å
   F: 2 V at 1.94–1.97 Å
   F: 2 V at 1.91–1.93 Å
   F: 1 V at 1.71 Å
   F: 1 V at 1.70 Å

* * *

## Crystal structure (±0.03 eV per atom)

V2O3F3
Space group P1 (No. 1), 24 atoms in the conventional cell
Cell: a = 5.104 Å, b = 5.116 Å, c = 12.985 Å, α = 89.76 °, β = 89.68 °, γ = 60.28 °
V ×1 at 0.0278 0.0017 0.4943; neighbours 3 O at 1.63–2.13 Å, 3 F at 1.90–1.92 Å
V ×1 at 0.9802 0.0214 0.0044; neighbours 3 O at 1.62–2.02 Å, 3 F at 1.95–1.97 Å
V ×1 at 0.7104 0.6334 0.8330; neighbours 3 O at 1.62–1.97 Å, 3 F at 1.91–2.10 Å
V ×1 at 0.3836 0.3073 0.6691; neighbours 3 O at 1.63–2.18 Å, 3 F at 1.86–2.04 Å
V ×1 at 0.6914 0.6758 0.3394; neighbours 3 O at 1.62–1.99 Å, 3 F at 1.90–2.02 Å
V ×1 at 0.2922 0.3616 0.1670; neighbours 3 O at 1.63–2.15 Å, 3 F at 1.90–2.03 Å
O ×1 at 0.5533 0.4187 0.7507; neighbours 2 V at 1.64–1.97 Å
O ×1 at 0.9119 0.3445 0.9097; neighbours 2 V at 1.65–1.94 Å
O ×1 at 0.6477 0.0953 0.5876; neighbours 2 V at 1.63–2.13 Å
O ×1 at 0.0311 0.4006 0.2507; neighbours 2 V at 1.65–1.97 Å
O ×1 at 0.9572 0.5972 0.7465; neighbours 2 V at 1.62–2.18 Å
O ×1 at 0.3058 0.9223 0.4154; neighbours 2 V at 1.63–1.99 Å
O ×1 at 0.7054 0.2211 0.0828; neighbours 2 V at 1.62–2.15 Å
O ×1 at 0.8888 0.7563 0.4175; neighbours 2 V at 1.62–1.99 Å
O ×1 at 0.1138 0.6411 0.0868; neighbours 2 V at 1.63–2.02 Å
F ×1 at 0.3842 0.0079 0.7511; neighbours 2 V at 1.86–2.10 Å
F ×1 at 0.7227 0.3402 0.4193; neighbours 2 V at 1.92–1.94 Å
F ×1 at 0.2844 0.0665 0.0813; neighbours 2 V at 1.90–1.96 Å
F ×1 at 0.0663 0.2691 0.5857; neighbours 2 V at 1.90–2.04 Å
F ×1 at 0.4411 0.5669 0.2479; neighbours 2 V at 1.90–2.02 Å
F ×1 at 0.6042 0.9881 0.2428; neighbours 2 V at 1.90–2.03 Å
F ×1 at 0.3248 0.7571 0.9154; neighbours 2 V at 1.97–2.04 Å
F ×1 at 0.7320 0.9329 0.9134; neighbours 2 V at 1.91–1.95 Å
F ×1 at 0.2397 0.6732 0.5883; neighbours 2 V at 1.92–1.94 Å
Volume 98.2 Å³ per formula unit, formation energy -21.28 eV per formula unit

* * *

## Polymorphs of Li2V2F7 (±1.7 kcal/mol)

A) P2_1/c, 134.9 Å³ per formula unit, energy above the lowest 0.8 kcal/mol; a = 7.591 Å, b = 6.989 Å, c = 10.174 Å, β = 90.5 °
   Li: 4 F at 1.78–1.93 Å
   V: 6 F at 1.87–2.14 Å
   F: 1 to 2 V at 1.87–2.14 Å, 0 to 2 Li at 1.78–1.93 Å

B) P2_1, 115.9 Å³ per formula unit, energy above the lowest 0.0 kcal/mol; a = 7.606 Å, b = 4.809 Å, c = 12.688 Å, β = 92.4 °
   Li: 4 to 6 F at 1.84–2.12 Å
   V: 6 to 7 F at 1.88–2.62 Å
   F: 1 to 3 V at 1.88–2.62 Å, 0 to 3 Li at 1.84–2.12 Å

C) Imma, 129.3 Å³ per formula unit, energy above the lowest 11.7 kcal/mol; a = 7.456 Å, b = 10.169 Å, c = 6.822 Å
   Li: 0 to 2 F at 1.85 Å
   V: 6 F at 1.90–2.06 Å
   F: 1 to 2 V at 1.90–2.06 Å, 0 to 1 Li at 1.85 Å

* * *

## Crystal structures (±0.03 eV per atom)

### LiVOF3
Space group P4_1 (No. 76), 24 atoms in the conventional cell
Cell: a = 6.084 Å, c = 7.696 Å
Li ×4 at 0.8377 0.7689 0.4489
V ×4 at 0.5038 0.7677 0.0121
O ×4 at 0.5445 0.2592 0.7215
F ×4 at 0.5164 0.7120 0.7472
F ×4 at 0.7223 0.0441 0.4298
F ×4 at 0.7073 0.9908 0.0105
Volume 71.2 Å³ per formula unit, formation energy -17.54 eV per formula unit

### LiV3OF11
Space group P1 (No. 1), 32 atoms in the conventional cell
Cell: a = 5.152 Å, b = 5.227 Å, c = 16.235 Å, α = 89.83 °, β = 81.65 °, γ = 89.94 °
Li ×1 at 0.9602 0.2895 0.5089
Li ×1 at 0.1897 0.7583 0.1533
V ×1 at 0.6346 0.9733 0.6885
V ×1 at 0.8218 0.5170 0.3251
V ×1 at 0.5328 0.5020 0.9754
V ×1 at 0.1104 0.4604 0.6947
V ×1 at 0.3161 0.0102 0.3370
V ×1 at 0.0287 0.0028 0.9751
O ×1 at 0.9060 0.6050 0.2299
O ×1 at 0.8567 0.2806 0.7161
F ×1 at 0.3502 0.1852 0.6646
F ×1 at 0.2293 0.3048 0.9561
F ×1 at 0.4646 0.6886 0.6597
F ×1 at 0.0779 0.0060 0.0820
F ×1 at 0.7612 0.4156 0.4399
F ×1 at 0.5099 0.9790 0.7917
F ×1 at 0.7951 0.0400 0.5857
F ×1 at 0.6776 0.4793 0.8717
F ×1 at 0.0222 0.1897 0.3106
F ×1 at 0.7151 0.1956 0.0041
F ×1 at 0.1190 0.7099 0.3619
F ×1 at 0.3442 0.8099 0.9521
F ×1 at 0.9346 0.7789 0.7097
F ×1 at 0.3840 0.5356 0.0844
F ×1 at 0.2367 0.1079 0.4412
F ×1 at 0.2216 0.4894 0.7899
F ×1 at 0.3798 0.9117 0.2314
F ×1 at 0.9775 0.9838 0.8737
F ×1 at 0.1037 0.4982 0.5843
F ×1 at 0.5127 0.3109 0.3098
F ×1 at 0.8290 0.6990 0.0014
F ×1 at 0.6081 0.8244 0.3595
Volume 216.3 Å³ per formula unit, formation energy -46.15 eV per formula unit

### LiV4OF11
Space group P-1 (No. 2), 34 atoms in the conventional cell
Cell: a = 5.090 Å, b = 5.355 Å, c = 16.879 Å, α = 84.54 °, β = 81.37 °, γ = 61.68 °
Li ×2 at 0.8763 0.0615 0.6795
V ×2 at 0.7271 0.7719 0.2499
V ×2 at 0.1231 0.1347 0.1239
V ×2 at 0.6242 0.6529 0.6290
V ×1 at 0.0000 0.0000 0.5000
V ×1 at 0.5000 0.5000 0.0000
O ×2 at 0.4361 0.0601 0.3110
F ×2 at 0.5216 0.9147 0.1546
F ×2 at 0.0439 0.4483 0.1857
F ×2 at 0.7793 0.7917 0.5313
F ×2 at 0.9712 0.6063 0.3382
F ×2 at 0.7180 0.7086 0.9690
F ×2 at 0.9700 0.9815 0.2216
F ×2 at 0.2914 0.6885 0.4353
F ×2 at 0.5001 0.5554 0.2861
F ×2 at 0.2008 0.8533 0.5984
F ×2 at 0.2709 0.6663 0.9079
F ×2 at 0.2004 0.8142 0.0634
Volume 200.2 Å³ per formula unit, formation energy -52.50 eV per formula unit

### LiV4OF11
Space group P1 (No. 1), 34 atoms in the conventional cell
Cell: a = 5.089 Å, b = 5.361 Å, c = 16.822 Å, α = 84.32 °, β = 81.87 °, γ = 61.99 °
Li ×1 at 0.2849 0.4002 0.0605
Li ×1 at 0.6358 0.7962 0.9264
V ×1 at 0.2364 0.2540 0.2461
V ×1 at 0.1154 0.1327 0.6234
V ×1 at 0.0254 0.9782 0.9995
V ×1 at 0.4903 0.5052 0.4984
V ×1 at 0.3792 0.4030 0.8757
V ×1 at 0.6571 0.5991 0.1321
V ×1 at 0.7454 0.7604 0.7476
V ×1 at 0.8616 0.8777 0.3730
O ×1 at 0.0374 0.3993 0.1548
O ×1 at 0.3146 0.6879 0.9392
F ×1 at 0.0371 0.0293 0.2829
F ×1 at 0.0430 0.4438 0.6882
F ×1 at 0.2744 0.2934 0.5330
F ×1 at 0.4715 0.0889 0.3395
F ×1 at 0.2375 0.8027 0.0917
F ×1 at 0.2540 0.2063 0.9716
F ×1 at 0.2525 0.6686 0.4096
F ×1 at 0.4712 0.4542 0.2214
F ×1 at 0.1930 0.8144 0.5647
F ×1 at 0.4573 0.0544 0.8212
F ×1 at 0.6899 0.2987 0.0619
F ×1 at 0.7858 0.1902 0.4368
F ×1 at 0.5526 0.9410 0.1804
F ×1 at 0.5278 0.5444 0.7801
F ×1 at 0.7227 0.3443 0.5909
F ×1 at 0.7990 0.7540 0.0254
F ×1 at 0.7835 0.1536 0.9105
F ×1 at 0.5102 0.9277 0.6588
F ×1 at 0.6980 0.7206 0.4665
F ×1 at 0.9341 0.5660 0.3135
F ×1 at 0.9569 0.6010 0.8461
F ×1 at 0.9563 0.9738 0.7179
Volume 200.4 Å³ per formula unit, formation energy -52.37 eV per formula unit

### Li2V2O5F2
Space group Cc (No. 9), 44 atoms in the conventional cell
Cell: a = 12.495 Å, b = 7.058 Å, c = 6.750 Å, β = 122.62 °
Li ×4 at 0.8958 0.4986 0.3967
Li ×4 at 0.8155 0.2166 0.0560
V ×4 at 0.5286 0.4958 0.0247
V ×4 at 0.7493 0.2168 0.4795
O ×4 at 0.8629 0.2068 0.4200
O ×4 at 0.6219 0.6900 0.6833
O ×4 at 0.9785 0.0663 0.2311
O ×4 at 0.7013 0.0016 0.4585
O ×4 at 0.6314 0.6657 0.0774
F ×4 at 0.8279 0.4774 0.0797
F ×4 at 0.8670 0.2179 0.8230
Volume 125.3 Å³ per formula unit, formation energy -28.15 eV per formula unit

### Li4V3OF11
Space group P1 (No. 1), 38 atoms in the conventional cell
Cell: a = 5.101 Å, b = 5.345 Å, c = 15.905 Å, α = 80.58 °, β = 89.68 °, γ = 89.17 °
Li ×1 at 0.6774 0.1297 0.1737
Li ×1 at 0.9943 0.0758 0.7782
Li ×1 at 0.4695 0.0914 0.8873
Li ×1 at 0.3323 0.5252 0.4927
Li ×1 at 0.1540 0.7095 0.1602
Li ×1 at 0.5099 0.5566 0.7699
Li ×1 at 0.0355 0.6260 0.8809
Li ×1 at 0.7198 0.0219 0.5144
V ×1 at 0.4766 0.1795 0.6696
V ×1 at 0.0163 0.0042 0.9909
V ×1 at 0.0010 0.3288 0.3337
V ×1 at 0.5124 0.5008 0.0010
V ×1 at 0.0085 0.6490 0.6674
V ×1 at 0.5010 0.8293 0.3327
O ×1 at 0.1303 0.9723 0.8873
O ×1 at 0.1878 0.3470 0.7062
F ×1 at 0.1905 0.0122 0.3550
F ×1 at 0.3505 0.1744 0.0178
F ×1 at 0.6978 0.1459 0.2946
F ×1 at 0.4090 0.1998 0.5517
F ×1 at 0.1155 0.3935 0.2205
F ×1 at 0.6383 0.1664 0.7831
F ×1 at 0.8782 0.2777 0.4458
F ×1 at 0.6249 0.4501 0.1111
F ×1 at 0.3054 0.5117 0.3717
F ×1 at 0.1927 0.6701 0.0379
F ×1 at 0.8385 0.3405 0.9595
F ×1 at 0.6679 0.5014 0.6430
F ×1 at 0.8120 0.6493 0.3094
F ×1 at 0.3834 0.4972 0.8841
F ×1 at 0.4117 0.8691 0.2156
F ×1 at 0.1089 0.7027 0.5536
F ×1 at 0.5839 0.7950 0.4500
F ×1 at 0.8554 0.6696 0.7801
F ×1 at 0.9108 0.9666 0.1126
F ×1 at 0.3085 0.8417 0.7093
F ×1 at 0.6761 0.8238 0.9620
F ×1 at 0.8030 0.9864 0.6397
Volume 213.9 Å³ per formula unit, formation energy -58.40 eV per formula unit

### LiV2O2F3
Space group C2/c (No. 15), 32 atoms in the conventional cell
Cell: a = 10.519 Å, b = 4.996 Å, c = 6.998 Å, β = 111.91 °
Li ×4 at 0.0000 0.5000 0.5000
V ×8 at 0.1940 0.0156 0.3737
O ×8 at 0.2002 0.8276 0.1368
F ×4 at 0.0000 0.8251 0.7500
F ×8 at 0.1275 0.3219 0.9560
Volume 85.3 Å³ per formula unit, formation energy -22.81 eV per formula unit

### LiVOF2
Space group P1 (No. 1), 40 atoms in the conventional cell
Cell: a = 5.247 Å, b = 8.729 Å, c = 9.535 Å, α = 89.94 °, β = 81.71 °, γ = 89.94 °
Li ×1 at 0.1900 0.5897 0.1957
Li ×1 at 0.8160 0.9051 0.3050
Li ×1 at 0.6897 0.4133 0.1938
Li ×1 at 0.3121 0.0835 0.3043
Li ×1 at 0.6830 0.9130 0.6784
Li ×1 at 0.3241 0.5906 0.8123
Li ×1 at 0.1780 0.0837 0.6806
Li ×1 at 0.8192 0.4113 0.8214
V ×1 at 0.2326 0.2623 0.0119
V ×1 at 0.2483 0.9043 0.0129
V ×1 at 0.7476 0.0960 0.0145
V ×1 at 0.7346 0.7391 0.0111
V ×1 at 0.7465 0.2365 0.4888
V ×1 at 0.7412 0.5988 0.4905
V ×1 at 0.2632 0.4258 0.5021
V ×1 at 0.2704 0.7559 0.4932
O ×1 at 0.8775 0.9144 0.0983
O ×1 at 0.3761 0.0866 0.0988
O ×1 at 0.3963 0.7503 0.1017
O ×1 at 0.8959 0.2500 0.1045
O ×1 at 0.5978 0.7496 0.3921
O ×1 at 0.6208 0.4071 0.4009
O ×1 at 0.1074 0.5827 0.4033
O ×1 at 0.4020 0.5795 0.6104
F ×1 at 0.8719 0.5856 0.1286
F ×1 at 0.3676 0.4135 0.1322
F ×1 at 0.1288 0.9174 0.3756
F ×1 at 0.1111 0.2509 0.3968
F ×1 at 0.6350 0.0845 0.3702
F ×1 at 0.3552 0.9105 0.6316
F ×1 at 0.8850 0.4064 0.6150
F ×1 at 0.9007 0.7587 0.6089
F ×1 at 0.8519 0.0968 0.6299
F ×1 at 0.3896 0.2428 0.6038
F ×1 at 0.1015 0.7546 0.8875
F ×1 at 0.1100 0.0862 0.8838
F ×1 at 0.6550 0.5909 0.8698
F ×1 at 0.6012 0.2471 0.8883
F ×1 at 0.6123 0.9168 0.8837
F ×1 at 0.1529 0.4085 0.8681
Volume 54.0 Å³ per formula unit, formation energy -14.54 eV per formula unit

* * *

## Lowest-energy products of mixtures of solids, 0 K

3 VF5 + 2 Rh ⟶ 2 RhF3 + 3 VF3   -98 ± 9 kcal/mol
LuI3 + Cr: no products of lower energy found
GeSe2 + Dy2Se3: no products of lower energy found

* * *

## Crystal structures (±5 kJ/mol per atom)

### VF4
Space group Pnma (No. 62), 40 atoms in the conventional cell
Cell: a = 10.182 Å, b = 7.294 Å, c = 7.511 Å
V ×8 at 0.2499 1.0000 0.6259; neighbours 6 F at 1.72–1.92 Å
F ×8 at 0.0873 0.0617 0.6247; neighbours 1 V at 1.72 Å
F ×8 at 0.0873 0.0615 0.1259; neighbours 1 V at 1.72 Å
F ×4 at 0.2021 0.7500 0.5764; neighbours 2 V at 1.92 Å
F ×4 at 0.2022 0.7500 0.1754; neighbours 2 V at 1.92 Å
F ×8 at 0.2603 0.4492 0.3757; neighbours 2 V at 1.92 Å
Volume 69.7 Å³ per formula unit, formation energy -1378 kJ/mol

### Nd2O3
Space group C2/m (No. 12), 30 atoms in the conventional cell
Cell: a = 14.186 Å, b = 3.667 Å, c = 8.903 Å, β = 99.86 °
Nd ×4 at 0.6351 0.0000 0.4907; neighbours 7 O at 2.31–2.72 Å
Nd ×4 at 0.8107 0.5000 0.8618; neighbours 7 O at 2.31–2.76 Å
Nd ×4 at 0.9660 0.0000 0.1884; neighbours 7 O at 2.27–3.09 Å
O ×4 at 0.9744 0.5000 0.3436; neighbours 4 Nd at 2.29–2.43 Å
O ×4 at 0.7008 0.5000 0.6289; neighbours 5 Nd at 2.31–3.09 Å
O ×4 at 0.6293 0.5000 0.2878; neighbours 5 Nd at 2.33–2.57 Å
O ×2 at 0.5000 0.0000 0.0000; neighbours 6 Nd at 2.59–2.76 Å
O ×4 at 0.8246 0.0000 0.0254; neighbours 4 Nd at 2.27–2.33 Å
Volume 76.1 Å³ per formula unit, formation energy -1802 kJ/mol

### HAs2PBr3F11
Space group P2_1/m (No. 11), 36 atoms in the conventional cell
Cell: a = 6.128 Å, b = 8.591 Å, c = 11.689 Å, β = 94.59 °
As ×2 at 0.1378 0.7500 0.6003; neighbours 6 F at 1.70–1.85 Å
As ×2 at 0.2096 0.7500 0.9137; neighbours 6 F at 1.69–2.00 Å
P ×2 at 0.4618 0.2500 0.6960; neighbours 1 H at 1.39 Å, 3 Br at 2.11 Å
H ×2 at 0.3388 0.2500 0.5907; neighbours 1 P at 1.39 Å
Br ×4 at 0.6590 0.4518 0.7059; neighbours 1 P at 2.11 Å
Br ×2 at 0.2382 0.2500 0.8241; neighbours 1 P at 2.11 Å
F ×4 at 0.1451 0.5519 0.6086; neighbours 1 As at 1.71 Å
F ×2 at 0.0203 0.7500 0.4636; neighbours 1 As at 1.70 Å
F ×2 at 0.8891 0.7500 0.6570; neighbours 1 As at 1.71 Å
F ×2 at 0.3970 0.7500 0.5556; neighbours 1 As at 1.71 Å
F ×2 at 0.2706 0.7500 0.7479; neighbours 2 As at 1.85–2.00 Å
F ×4 at 0.0203 0.6110 0.8760; neighbours 1 As at 1.70 Å
F ×2 at 0.1653 0.7500 0.0546; neighbours 1 As at 1.69 Å
F ×4 at 0.4061 0.6112 0.9245; neighbours 1 As at 1.69 Å
Volume 306.7 Å³ per formula unit, formation energy -3089 kJ/mol